## Relaxed crystal structures (computed, ±0.05 eV/atom)

Sc2MnSn
Space group F-43m (No. 216), 16 atoms in the conventional cell
Cell: a = 6.714 Å
Sc ×4 at 0.7500 0.7500 0.2500; neighbours 4 Sc at 2.91 Å, 4 Sn at 2.91 Å, 6 Mn at 3.36 Å
Sc ×4 at 0.0000 0.0000 0.0000; neighbours 4 Sc at 2.91 Å, 4 Mn at 2.91 Å, 6 Sn at 3.36 Å
Mn ×4 at 0.7500 0.2500 0.2500; neighbours 10 Sc at 2.91–3.36 Å, 4 Sn at 2.91 Å
Sn ×4 at 0.5000 0.5000 0.5000; neighbours 4 Mn at 2.91 Å, 10 Sc at 2.91–3.36 Å
Volume 75.7 Å³ per formula unit, formation energy -0.229 eV/atom

---

Ni5La9S21
Space group R3c (No. 161), 210 atoms in the conventional cell
Cell: a = 17.754 Å, c = 16.538 Å
La ×18 at 0.8476 0.5157 0.4092; neighbours 9 S at 2.84–3.49 Å
La ×18 at 0.1876 0.1941 0.7430; neighbours 9 S at 2.88–3.46 Å
La ×18 at 0.1834 0.1757 0.4089; neighbours 9 S at 2.79–3.45 Å
Ni ×18 at 0.3250 0.3510 0.6007; neighbours 3 S at 2.19–2.28 Å
Ni ×6 at 0.0000 0.0000 0.1489; neighbours 6 S at 2.48–2.56 Å
Ni ×6 at 0.0000 0.0000 0.8287; neighbours 6 S at 2.44–2.54 Å
S ×18 at 0.3291 0.3226 0.4722; neighbours 1 Ni at 2.19 Å, 3 La at 2.80–2.88 Å
S ×18 at 0.1239 0.1224 0.5780; neighbours 1 Ni at 2.48 Å, 4 La at 2.84–2.98 Å
S ×18 at 0.1173 0.1159 0.2395; neighbours 2 Ni at 2.54 Å, 4 La at 2.92–3.02 Å
S ×18 at 0.4506 0.7877 0.5687; neighbours 1 Ni at 2.44 Å, 4 La at 2.79–3.08 Å
S ×18 at 0.6682 0.8420 0.3420; neighbours 1 S at 2.11 Å, 4 La at 3.01–3.38 Å
S ×18 at 0.3368 0.2059 0.2934; neighbours 1 S at 2.11 Å, 1 Ni at 2.28 Å, 4 La at 3.11–3.46 Å
S ×18 at 0.6584 0.8629 0.6475; neighbours 1 Ni at 2.20 Å, 4 La at 2.91–3.49 Å
Volume 752.4 Å³ per formula unit, formation energy -1.642 eV/atom

---

Gd4Sb3
Space group I-43d (No. 220), 28 atoms in the conventional cell
Cell: a = 9.185 Å
Gd ×16 at 0.6773 0.3227 0.8227; neighbours 6 Sb at 3.08–3.29 Å, 11 Gd at 3.52–4.40 Å
Sb ×12 at 0.7500 0.6250 0.0000; neighbours 8 Gd at 3.08–3.29 Å
Volume 193.7 Å³ per formula unit, formation energy -1.250 eV/atom

---

Cs3Mo2Br9
Space group P6_3/mmc (No. 194), 28 atoms in the conventional cell
Cell: a = 7.542 Å, c = 18.241 Å
Cs ×4 at 0.3333 0.6667 0.4274; neighbours 12 Br at 3.66–3.88 Å
Cs ×2 at 0.0000 0.0000 0.2500; neighbours 12 Br at 3.66–3.77 Å
Mo ×4 at 0.6667 0.3333 0.1730; neighbours 6 Br at 2.55–2.62 Å, 1 Mo at 2.81 Å
Br ×12 at 0.6529 0.8264 0.5925; neighbours 1 Mo at 2.55 Å, 4 Cs at 3.66–3.79 Å
Br ×6 at 0.9950 0.4975 0.7500; neighbours 2 Mo at 2.62 Å, 4 Cs at 3.77–3.88 Å
Volume 449.3 Å³ per formula unit, formation energy -1.346 eV/atom